Reactions of Pr2O3 with oxides of the alkali metals (calculated, ±6 kJ/mol)

element  reaction                 reaction energy per formula unit formed (kJ/mol)  change in volume (%)
Li       Li2O + Pr2O3 = 2 LiPrO2  3                                                 −10.1
Na       Na2O + Pr2O3 = 2 NaPrO2  −36                                               −3.4
K        K2O + Pr2O3 = 2 KPrO2    −57                                               −5.9
Rb       Rb2O + Pr2O3 = 2 RbPrO2  −57                                               −7.3


Reactions of SnO2 with oxides of the alkali metals (±2 kcal/mol)

| element | reaction | energy per formula unit of product (kcal/mol) |
| --- | --- | --- |
| Li | Li2O + SnO2 = Li2SnO3 | -18 |
| Na | Na2O + SnO2 = Na2SnO3 | -43 |
| K | K2O + SnO2 = K2SnO3 | -37 |
| Rb | Rb2O + SnO2 = Rb2SnO3 | -42 |
| Cs | Cs2O + SnO2 = Cs2SnO3 | -39 |


Relaxed crystal structures (±3 kJ/mol per atom)

### MgFeV3O8
Space group P1 (No. 1), 13 atoms in the conventional cell
Cell: a = 5.205 Å, b = 5.600 Å, c = 6.730 Å, α = 90.76 °, β = 91.93 °, γ = 91.02 °
Mg ×1 at 0.4975 0.9271 0.6257; neighbours 4 O at 1.95–1.98 Å
V ×1 at 0.0055 0.0711 0.8873; neighbours 4 O at 1.65–1.79 Å
V ×1 at 0.4851 0.4318 0.3511; neighbours 4 O at 1.69–1.88 Å
V ×1 at 0.9915 0.5732 0.6189; neighbours 4 O at 1.79–1.94 Å
Fe ×1 at 0.5239 0.9215 0.1477; neighbours 4 O at 1.94–2.04 Å
O ×1 at 0.6750 0.0100 0.8832; neighbours 1 V at 1.75 Å, 1 Mg at 1.98 Å, 1 Fe at 2.03 Å
O ×1 at 0.5569 0.1183 0.3909; neighbours 1 V at 1.82 Å, 1 Mg at 1.95 Å, 1 Fe at 1.96 Å
O ×1 at 0.0735 0.3575 0.8219; neighbours 2 V at 1.70–1.88 Å
O ×1 at 0.1519 0.4849 0.3992; neighbours 2 V at 1.79 Å
O ×1 at 0.6392 0.6147 0.5601; neighbours 2 V at 1.88 Å, 1 Mg at 1.96 Å
O ×1 at 0.5671 0.5779 0.1439; neighbours 1 V at 1.69 Å, 1 Fe at 1.94 Å
O ×1 at 0.1363 0.8824 0.7001; neighbours 2 V at 1.79–1.94 Å, 1 Mg at 1.97 Å
O ×1 at 0.1483 0.0089 0.1033; neighbours 1 V at 1.65 Å, 1 Fe at 2.04 Å
Volume 196.0 Å³ per formula unit, formation energy -2810 kJ/mol

### Ag4CaMn4O16
Space group P1 (No. 1), 25 atoms in the conventional cell
Cell: a = 5.518 Å, b = 7.673 Å, c = 8.269 Å, α = 87.69 °, β = 88.35 °, γ = 87.08 °
Ca ×1 at 0.3149 0.4369 0.8366; neighbours 7 O at 2.33–2.56 Å
Mn ×1 at 0.2291 0.1101 0.6734; neighbours 4 O at 1.61–1.71 Å
Mn ×1 at 0.7607 0.6421 0.8048; neighbours 4 O at 1.64–1.70 Å
Mn ×1 at 0.2301 0.3784 0.2045; neighbours 4 O at 1.61–1.64 Å
Mn ×1 at 0.7771 0.8693 0.3141; neighbours 4 O at 1.60–1.64 Å
Ag ×1 at 0.7390 0.1236 0.9462; neighbours 6 O at 2.28–2.66 Å
Ag ×1 at 0.2880 0.7027 0.4987; neighbours 6 O at 2.23–2.59 Å
Ag ×1 at 0.7291 0.3230 0.5067; neighbours 6 O at 2.26–2.48 Å
Ag ×1 at 0.2854 0.8696 0.0447; neighbours 5 O at 2.25–2.47 Å
O ×1 at 0.1064 0.0060 0.8299; neighbours 1 Mn at 1.64 Å, 2 Ag at 2.25–2.37 Å
O ×1 at 0.4992 0.1857 0.7297; neighbours 1 Mn at 1.71 Å, 2 Ag at 2.28–2.44 Å, 1 Ca at 2.33 Å
O ×1 at 0.7491 0.0063 0.4557; neighbours 1 Mn at 1.60 Å, 1 Ag at 2.48 Å
O ×1 at 0.7305 0.4706 0.9322; neighbours 1 Mn at 1.66 Å, 1 Ca at 2.48 Å, 1 Ag at 2.66 Å
O ×1 at 0.2024 0.5579 0.0910; neighbours 1 Mn at 1.64 Å, 1 Ca at 2.39 Å, 1 Ag at 2.47 Å
O ×1 at 0.5078 0.8110 0.2659; neighbours 1 Mn at 1.64 Å, 2 Ag at 2.25–2.39 Å
O ×1 at 0.2571 0.0105 0.5058; neighbours 1 Mn at 1.61 Å, 1 Ag at 2.36 Å
O ×1 at 0.9345 0.6961 0.3748; neighbours 1 Mn at 1.62 Å, 1 Ag at 2.23 Å
O ×1 at 0.3563 0.2302 0.0862; neighbours 1 Mn at 1.64 Å, 1 Ag at 2.50 Å, 1 Ca at 2.56 Å
O ×1 at 0.9133 0.9607 0.1555; neighbours 1 Mn at 1.64 Å, 2 Ag at 2.30 Å
O ×1 at 0.6311 0.8139 0.8892; neighbours 1 Mn at 1.64 Å, 2 Ag at 2.30–2.54 Å
O ×1 at 0.9668 0.3185 0.2654; neighbours 1 Mn at 1.61 Å, 1 Ag at 2.36 Å
O ×1 at 0.0454 0.6608 0.7446; neighbours 1 Mn at 1.65 Å, 1 Ca at 2.33 Å, 1 Ag at 2.42 Å
O ×1 at 0.3946 0.4110 0.3591; neighbours 1 Mn at 1.62 Å, 2 Ag at 2.30–2.59 Å
O ×1 at 0.0711 0.3029 0.6524; neighbours 1 Mn at 1.68 Å, 1 Ag at 2.26 Å, 1 Ca at 2.36 Å
O ×1 at 0.5829 0.5836 0.6530; neighbours 1 Mn at 1.70 Å, 2 Ag at 2.23–2.47 Å, 1 Ca at 2.38 Å
Volume 349.2 Å³ per formula unit, formation energy -2507 kJ/mol


Reactions of N2O5 with oxides of the alkali metals (±30 kJ/mol)

{"element": "Na", "reaction": "3 Na2O + N2O5 ⟶ 2 Na3NO4", "energy per formula unit of product (kJ/mol)": "-274"}
{"element": "K", "reaction": "3 K2O + N2O5 ⟶ 2 K3NO4", "energy per formula unit of product (kJ/mol)": "-367"}
{"element": "Cs", "reaction": "3 Cs2O + N2O5 ⟶ 2 Cs3NO4", "energy per formula unit of product (kJ/mol)": "-352"}


Reactions of EuO with oxides of the alkaline earth metals (±1.5 kcal/mol)

Ca: reaction CaO + EuO ⟶ CaEuO2; reaction energy per formula unit formed 3 kcal/mol; change in volume 0.5 %. Sr: reaction SrO + EuO ⟶ SrEuO2; reaction energy per formula unit formed 1 kcal/mol; change in volume 0.4 %. Ba: reaction BaO + EuO ⟶ BaEuO2; reaction energy per formula unit formed 2 kcal/mol; change in volume -0.6 %.


Relaxed crystal structures (±4 kJ/mol per atom)

### MgW2O6
Space group Pmn2_1 (No. 31), 18 atoms in the conventional cell
Cell: a = 7.423 Å, b = 5.362 Å, c = 5.124 Å
Mg ×2 at 0.0000 0.3087 0.5214
W ×4 at 0.7510 0.7547 0.5008
O ×4 at 0.1872 0.0603 0.6834
O ×4 at 0.8013 0.5340 0.7898
O ×2 at 0.0000 0.2262 0.1320
O ×2 at 0.0000 0.7170 0.4098
Volume 102.0 Å³ per formula unit, formation energy -1973 kJ/mol

### Rb2Cr2UO10
Space group P-1 (No. 2), 60 atoms in the conventional cell
Cell: a = 7.716 Å, b = 10.394 Å, c = 13.745 Å, α = 100.67 °, β = 103.92 °, γ = 95.55 °
Rb ×2 at 0.9339 0.5306 0.6744
Rb ×2 at 0.3903 0.2650 0.5161
Rb ×2 at 0.0338 0.3010 0.9389
Rb ×2 at 0.6505 0.9511 0.8522
U ×2 at 0.1765 0.8974 0.5774
U ×2 at 0.3950 0.6463 0.9376
Cr ×2 at 0.1413 0.9111 0.8443
Cr ×2 at 0.3772 0.6086 0.6491
Cr ×2 at 0.4268 0.6660 0.1744
Cr ×2 at 0.0872 0.8198 0.3343
O ×2 at 0.2264 0.7616 0.4239
O ×2 at 0.3631 0.7719 0.0989
O ×2 at 0.3945 0.7674 0.6366
O ×2 at 0.1672 0.5695 0.9233
O ×2 at 0.5116 0.5611 0.0901
O ×2 at 0.3096 0.8447 0.9125
O ×2 at 0.9941 0.7743 0.5755
O ×2 at 0.2156 0.9628 0.7497
O ×2 at 0.6207 0.7234 0.9497
O ×2 at 0.0049 0.9320 0.4141
O ×2 at 0.3602 0.0148 0.5758
O ×2 at 0.0951 0.0338 0.9196
O ×2 at 0.5605 0.5523 0.6369
O ×2 at 0.3377 0.6019 0.7641
O ×2 at 0.2113 0.5195 0.5595
O ×2 at 0.2532 0.5892 0.1962
O ×2 at 0.5758 0.7336 0.2785
O ×2 at 0.9619 0.8024 0.7971
O ×2 at 0.9324 0.7028 0.2628
O ×2 at 0.1884 0.8903 0.2641
Volume 260.0 Å³ per formula unit, formation energy -3332 kJ/mol

### CuSeO3
Space group Pnma (No. 62), 20 atoms in the conventional cell
Cell: a = 5.965 Å, b = 7.250 Å, c = 5.272 Å
Cu ×4 at 0.5000 0.5000 0.5000
Se ×4 at 0.5399 0.7500 0.0029
O ×8 at 0.7016 0.9296 0.9058
O ×4 at 0.5677 0.7500 0.3313
Volume 57.0 Å³ per formula unit, formation energy -432 kJ/mol


Reactions of MnO2 with oxides of the alkaline earth metals (±1.9 kcal/mol)

- Mg: reaction MgO + MnO2 = MgMnO3, energy per formula unit of product −6 kcal/mol, change in volume 4.3 %
- Ca: reaction CaO + MnO2 = CaMnO3, energy per formula unit of product −14 kcal/mol, change in volume −6.8 %
- Sr: reaction SrO + MnO2 = SrMnO3, energy per formula unit of product −27 kcal/mol, change in volume −6.1 %
- Ba: reaction BaO + MnO2 = BaMnO3, energy per formula unit of product −36 kcal/mol, change in volume −8.1 %


Reactions of Sm2O3 with oxides of the lanthanides

| element | reaction | reaction energy per formula unit formed (kcal/mol) |
| --- | --- | --- |
| La | La2O3 + Sm2O3 → 2 LaSmO3 | 5 |
| Tm | Tm2O3 + Sm2O3 → 2 SmTmO3 | 5 |
| Lu | Lu2O3 + Sm2O3 → 2 SmLuO3 | 4 |